Lowest-energy products of mixtures of solids, 0 K (calculated, machine-learned potential)

YN + GdN: no products of lower energy found
13 RuO2 + 34 MoO2 = 13 Ru + 2 Mo17O47   -270 ± 80 kJ/mol
GaF3 + SiF4: no products of lower energy found
MoCl4 + SnCl2 = MoCl2 + SnCl4   -61 ± 6 kJ/mol
Np2O5 + 5 Sr = 2 Np + 5 SrO   -791 ± 20 kJ/mol
3 YbCl3 + U = UCl3 + 3 YbCl2   -405 ± 20 kJ/mol
2 AuF3 + W = 2 Au + WF6   -1054 ± 17 kJ/mol
CsBr + HBr: no products of lower energy found